Crystal structure (calculated, ±3 kJ/mol per atom)

### CeSe2
Space group P1 (No. 1), 9 atoms in the conventional cell
Cell: a = 5.204 Å, b = 7.279 Å, c = 7.468 Å, α = 110.87 °, β = 100.14 °, γ = 99.69 °
Ce ×1 at 0.9936 0.3431 0.4293; neighbours 8 Se at 2.97–3.17 Å
Ce ×1 at 0.2802 0.7486 0.1267; neighbours 7 Se at 2.91–3.13 Å
Ce ×1 at 0.7080 0.9371 0.7305; neighbours 7 Se at 2.87–3.08 Å
Se ×1 at 0.4635 0.1271 0.4904; neighbours 4 Ce at 2.88–3.17 Å
Se ×1 at 0.8265 0.3838 0.0207; neighbours 1 Se at 2.41 Å, 3 Ce at 3.00–3.15 Å
Se ×1 at 0.5300 0.5589 0.3784; neighbours 4 Ce at 2.91–3.13 Å
Se ×1 at 0.1698 0.7667 0.7343; neighbours 4 Ce at 2.88–2.97 Å
Se ×1 at 0.8196 0.9253 0.1161; neighbours 4 Ce at 2.87–2.97 Å
Se ×1 at 0.1538 0.2934 0.8346; neighbours 1 Se at 2.41 Å, 3 Ce at 2.94–3.16 Å
Volume 84.0 Å³ per formula unit, formation energy -516 kJ/mol